# Mixtures of solids and their lowest-energy products at 0 K (calculated)

Sc2Te3 + 2 Sm ⟶ Sc2Te + 2 SmTe
Formation energies (kcal/mol): Sc2Te3 -165; Sm 0; Sc2Te -64; SmTe -87.
ΔE = 1×(-64) + 2×(-87) − 1×(-165) − 2×(0) = -73 ± 6 kcal/mol

PbF2 + MnF2: no products of lower energy found

FeSe + PdSe2 ⟶ FeSe2 + PdSe
Formation energies (kcal/mol): FeSe -14; PdSe2 -23; FeSe2 -30; PdSe -18.
ΔE = 1×(-30) + 1×(-18) − 1×(-14) − 1×(-23) = -11 ± 3 kcal/mol

YbBr3 + 3 K ⟶ Yb + 3 KBr
Formation energies (kcal/mol): YbBr3 -179.6; K 0.0; Yb 0.0; KBr -92.5.
ΔE = 1×(0.0) + 3×(-92.5) − 1×(-179.6) − 3×(0.0) ≈ -98 ± 3 kcal/mol

Sc2Te3 + Tl2Te -> 2 ScTlTe2   -9 ± 6 kcal/mol
BaS + TcS2: no products of lower energy found
TmCl3 + 2 BaCl2 -> Ba2TmCl7   -6 ± 1.7 kcal/mol
GeO2 + Sb2O5: no products of lower energy found
AsF5 + Nb -> As + NbF5   -132 ± 3 kcal/mol
RuBr3 + FeBr3: no products of lower energy found
3 MnTe + As2Te3 -> 2 As + 3 MnTe2   -11 ± 10 kcal/mol
Eu2O3 + CuO: no products of lower energy found

# Reactions of solids, 0 K

Sc2Te3 + 2 LaN ⟶ 2 ScN + La2Te3   −472 ± 30 kJ/mol
3 CaO + 2 GdN ⟶ Ca3N2 + Gd2O3   335 ± 30 kJ/mol

# Relaxed crystal structure (±0.03 eV per atom)

### Na2ScTiP3O12
Space group Cc (No. 9), 76 atoms in the conventional cell
Cell: a = 15.124 Å, b = 8.680 Å, c = 8.788 Å, β = 124.33 °
Na ×4 at 0.0069 0.6038 0.7572; neighbours 8 O at 2.33–2.72 Å
Na ×4 at 0.7509 0.7406 0.4979; neighbours 6 O at 2.36–2.60 Å
Sc ×4 at 0.1054 0.2463 0.0639; neighbours 6 O at 1.98–2.10 Å
Ti ×4 at 0.8955 0.7575 0.9422; neighbours 6 O at 1.85–2.08 Å
P ×4 at 0.1444 0.3845 0.7375; neighbours 4 O at 1.51–1.55 Å
P ×4 at 0.9951 0.9547 0.7513; neighbours 4 O at 1.49–1.57 Å
P ×4 at 0.8596 0.3979 0.7636; neighbours 4 O at 1.50–1.58 Å
O ×4 at 0.1279 0.3542 0.8888; neighbours 1 P at 1.51 Å, 1 Sc at 1.99 Å, 1 Na at 2.64 Å
O ×4 at 0.0528 0.0528 0.9200; neighbours 1 P at 1.49 Å, 1 Sc at 1.98 Å
O ×4 at 0.9554 0.3444 0.9475; neighbours 1 P at 1.51 Å, 1 Sc at 2.07 Å, 1 Na at 2.41 Å
O ×4 at 0.8757 0.6456 0.1067; neighbours 1 P at 1.58 Å, 1 Ti at 1.90 Å, 1 Na at 2.72 Å
O ×4 at 0.9359 0.9391 0.0762; neighbours 1 P at 1.57 Å, 1 Ti at 1.85 Å
O ×4 at 0.0454 0.6768 0.0530; neighbours 1 P at 1.55 Å, 1 Ti at 2.02 Å, 1 Na at 2.41 Å
O ×4 at 0.7597 0.6713 0.2331; neighbours 1 P at 1.50 Å, 1 Sc at 2.04 Å, 1 Na at 2.48 Å
O ×4 at 0.0744 0.1524 0.2498; neighbours 1 P at 1.52 Å, 1 Sc at 2.10 Å, 2 Na at 2.37–2.43 Å
O ×4 at 0.1561 0.4418 0.2329; neighbours 1 P at 1.52 Å, 1 Sc at 2.10 Å, 2 Na at 2.42–2.60 Å
O ×4 at 0.2445 0.3033 0.7713; neighbours 1 P at 1.54 Å, 1 Ti at 1.94 Å, 1 Na at 2.52 Å
O ×4 at 0.9093 0.8549 0.7464; neighbours 1 P at 1.54 Å, 1 Ti at 2.03 Å, 2 Na at 2.36–2.60 Å
O ×4 at 0.8551 0.5751 0.7607; neighbours 1 P at 1.54 Å, 1 Ti at 2.08 Å, 2 Na at 2.33–2.40 Å
Volume 238.2 Å³ per formula unit, formation energy -55.29 eV per formula unit